Crystal structures (computed, ±0.07 eV/atom)

### YbRhIn4
Space group Pmma (No. 51), 12 atoms in the conventional cell
Cell: a = 8.536 Å, b = 4.203 Å, c = 7.371 Å
Yb ×2 at 0.2500 0.0000 0.3951; neighbours 1 Rh at 3.01 Å, 12 In at 3.21–3.61 Å, 4 Yb at 4.20–4.54 Å
In ×4 at 0.5627 0.5000 0.3153; neighbours 2 Rh at 2.78 Å, 6 In at 2.93–3.24 Å, 4 Yb at 3.40–3.45 Å
In ×2 at 0.0000 0.0000 0.0000; neighbours 2 Rh at 2.58 Å, 8 In at 3.03–3.18 Å, 2 Yb at 3.61 Å
In ×2 at 0.7500 0.5000 0.9343; neighbours 2 Rh at 2.86 Å, 8 In at 3.03–3.24 Å, 2 Yb at 3.21 Å
Rh ×2 at 0.2500 0.0000 0.8030; neighbours 8 In at 2.58–2.86 Å, 1 Yb at 3.01 Å
Volume 132.2 Å³ per formula unit, formation energy -0.523 eV/atom

### YbRhIn2
Space group Cmcm (No. 63), 16 atoms in the conventional cell
Cell: a = 4.248 Å, b = 10.205 Å, c = 7.836 Å
Yb ×4 at 0.5000 0.4343 0.2500; neighbours 3 Rh at 2.90–3.06 Å, 10 In at 3.28–3.40 Å, 4 Yb at 4.14–4.25 Å
In ×8 at 0.0000 0.3549 0.5515; neighbours 3 Rh at 2.74 Å, 4 In at 3.07–3.12 Å, 5 Yb at 3.28–3.40 Å
Rh ×4 at 0.5000 0.2819 0.7500; neighbours 6 In at 2.74 Å, 3 Yb at 2.90–3.06 Å
Volume 84.9 Å³ per formula unit, formation energy -0.631 eV/atom

### Zr5Rh2In4
Space group Pbam (No. 55), 22 atoms in the conventional cell
Cell: a = 7.551 Å, b = 17.370 Å, c = 3.364 Å
Zr ×4 at 0.6371 0.4208 0.5000; neighbours 2 Rh at 2.68 Å, 6 In at 3.06–3.10 Å, 6 Zr at 3.07–3.78 Å
Zr ×4 at 0.2575 0.2785 0.5000; neighbours 4 Rh at 2.74–2.81 Å, 6 In at 3.10–3.20 Å, 7 Zr at 3.36–4.31 Å
Zr ×2 at 0.5000 0.0000 0.5000; neighbours 8 In at 3.06–3.14 Å, 6 Zr at 3.07–4.31 Å
In ×4 at 0.2996 0.4316 0.0000; neighbours 1 Rh at 2.87 Å, 8 Zr at 3.06–3.16 Å, 3 In at 3.08–3.36 Å
In ×4 at 0.0629 0.6501 0.0000; neighbours 2 Rh at 2.85–3.03 Å, 8 Zr at 3.08–3.20 Å, 3 In at 3.08–3.36 Å
Rh ×4 at 0.0483 0.1930 0.0000; neighbours 6 Zr at 2.68–2.81 Å, 3 In at 2.85–3.03 Å, 2 Rh at 3.36 Å
Volume 220.6 Å³ per formula unit, formation energy -0.644 eV/atom

### Sc2RuIn
Space group Fm-3m (No. 225), 16 atoms in the conventional cell
Cell: a = 6.694 Å
Sc ×8 at 0.2500 0.2500 0.7500; neighbours 4 Ru at 2.90 Å, 4 In at 2.90 Å, 6 Sc at 3.35 Å
In ×4 at 0.5000 0.0000 0.0000; neighbours 8 Sc at 2.90 Å, 6 Ru at 3.35 Å
Ru ×4 at 0.5000 0.5000 0.0000; neighbours 8 Sc at 2.90 Å, 6 In at 3.35 Å
Volume 75.0 Å³ per formula unit, formation energy -0.481 eV/atom

### ThRu2In
Space group Fm-3m (No. 225), 16 atoms in the conventional cell
Cell: a = 6.705 Å
Th ×4 at 0.0000 0.5000 0.5000; neighbours 8 Ru at 2.90 Å, 6 In at 3.35 Å, 12 Th at 4.74 Å
In ×4 at 0.5000 0.0000 0.0000; neighbours 8 Ru at 2.90 Å, 6 Th at 3.35 Å
Ru ×8 at 0.2500 0.2500 0.2500; neighbours 4 In at 2.90 Å, 4 Th at 2.90 Å, 6 Ru at 3.35 Å
Volume 75.4 Å³ per formula unit, formation energy -0.342 eV/atom

### VRu2In
Space group P4/mmm (No. 123), 4 atoms in the conventional cell
Cell: a = 4.337 Å, c = 3.130 Å
V ×1 at 0.5000 0.5000 0.5000; neighbours 8 Ru at 2.67 Å, 4 In at 3.07 Å, 2 V at 3.13 Å
In ×1 at 0.0000 0.0000 0.5000; neighbours 8 Ru at 2.67 Å, 4 V at 3.07 Å, 2 In at 3.13 Å
Ru ×2 at 0.5000 0.0000 0.0000; neighbours 4 V at 2.67 Å, 4 In at 2.67 Å, 6 Ru at 3.07–3.13 Å
Volume 58.9 Å³ per formula unit, formation energy -0.155 eV/atom

### ZrRu2In
Space group Cm (No. 8), 8 atoms in the conventional cell
Cell: a = 9.974 Å, b = 3.179 Å, c = 4.488 Å, β = 110.48 °
Zr ×2 at 0.0078 0.0000 0.0459; neighbours 8 Ru at 2.71–3.70 Å, 4 In at 3.02–3.20 Å, 2 Zr at 3.18 Å
In ×2 at 0.2382 0.0000 0.6974; neighbours 7 Ru at 2.74–2.86 Å, 4 Zr at 3.02–3.20 Å, 2 In at 3.18 Å
Ru ×2 at 0.2604 0.5000 0.2098; neighbours 4 In at 2.74–2.78 Å, 6 Ru at 2.79–3.49 Å, 4 Zr at 2.81–3.70 Å
Ru ×2 at 0.9937 0.5000 0.5469; neighbours 4 Zr at 2.71–2.80 Å, 6 Ru at 2.79–3.49 Å, 3 In at 2.79–2.86 Å
Volume 66.7 Å³ per formula unit, formation energy -0.296 eV/atom

### In11S16
Space group P-4m2 (No. 115), 27 atoms in the conventional cell
Cell: a = 7.615 Å, c = 10.790 Å
In ×4 at 0.2463 0.0000 0.3643; neighbours 6 S at 2.51–2.67 Å
In ×4 at 0.7692 0.5000 0.8785; neighbours 6 S at 2.55–2.68 Å
In ×1 at 0.5000 0.5000 0.5000; neighbours 4 S at 2.46 Å
In ×2 at 0.0000 0.5000 0.2451; neighbours 4 S at 2.49–2.53 Å
S ×4 at 0.2356 0.5000 0.6307; neighbours 4 In at 2.46–2.67 Å
S ×4 at 0.7417 0.0000 0.1316; neighbours 3 In at 2.51–2.55 Å
S ×4 at 0.7628 0.0000 0.6117; neighbours 4 In at 2.53–2.67 Å
S ×4 at 0.2743 0.5000 0.1189; neighbours 4 In at 2.49–2.68 Å
Volume 625.8 Å³ per formula unit, formation energy -0.718 eV/atom

Crystal structures (±0.03 eV/atom)

### In2S3
Space group Cc (No. 9), 20 atoms in the conventional cell
Cell: a = 6.785 Å, b = 11.676 Å, c = 6.760 Å, β = 109.47 °
In ×4 at 0.1018 0.9169 0.0020; neighbours 4 S at 2.39–2.50 Å
In ×4 at 0.5743 0.2408 0.4984; neighbours 4 S at 2.39–2.51 Å
S ×4 at 0.4738 0.9247 0.1489; neighbours 2 In at 2.39 Å
S ×4 at 0.4326 0.5824 0.1130; neighbours 3 In at 2.49–2.51 Å
S ×4 at 0.4607 0.2385 0.1090; neighbours 3 In at 2.48 Å
Volume 126.2 Å³ per formula unit, formation energy -0.701 eV/atom

### In2S3
Space group Imm2 (No. 44), 10 atoms in the conventional cell
Cell: a = 3.918 Å, b = 11.872 Å, c = 5.430 Å
In ×4 at 0.0000 0.3435 0.0089; neighbours 4 S at 2.38–2.50 Å
S ×4 at 0.5000 0.3416 0.7242; neighbours 3 In at 2.49 Å
S ×2 at 0.5000 0.0000 0.7840; neighbours 2 In at 2.38 Å
Volume 126.3 Å³ per formula unit, formation energy -0.701 eV/atom

### In6S7
Space group P2_1/m (No. 11), 26 atoms in the conventional cell
Cell: a = 9.065 Å, b = 3.870 Å, c = 17.099 Å, β = 101.68 °
In ×2 at 0.3161 0.7500 0.6877; neighbours 4 S at 2.53–3.44 Å, 1 In at 2.73 Å
In ×2 at 0.4300 0.2500 0.3754; neighbours 5 S at 2.52–3.29 Å, 1 In at 2.73 Å
In ×2 at 0.5210 0.7500 0.1045; neighbours 6 S at 2.55–2.78 Å
In ×2 at 0.8270 0.7500 0.9685; neighbours 6 S at 2.51–2.76 Å
In ×2 at 0.8545 0.2500 0.5472; neighbours 6 S at 2.60–2.67 Å
In ×2 at 0.9727 0.7500 0.7760; neighbours 7 S at 3.01–3.42 Å
S ×2 at 0.7468 0.2500 0.6769; neighbours 5 In at 2.56–3.07 Å
S ×2 at 0.9642 0.2500 0.9100; neighbours 5 In at 2.51–3.01 Å
S ×2 at 0.9422 0.2500 0.4098; neighbours 5 In at 2.58–3.42 Å
S ×2 at 0.2605 0.2500 0.7728; neighbours 5 In at 2.53–3.26 Å
S ×2 at 0.3337 0.2500 0.5036; neighbours 5 In at 2.52–3.29 Å
S ×2 at 0.3815 0.2500 0.1540; neighbours 4 In at 2.52–3.44 Å
S ×2 at 0.3317 0.7500 0.9677; neighbours 5 In at 2.61–2.78 Å
Volume 293.7 Å³ per formula unit, formation energy -0.684 eV/atom

### InS2
Space group P2_1/c (No. 14), 6 atoms in the conventional cell
Cell: a = 3.776 Å, b = 6.477 Å, c = 5.781 Å, β = 113.24 °
In ×2 at 0.0000 0.0000 0.0000; neighbours 6 S at 2.50–2.66 Å
S ×4 at 0.3952 0.7505 0.3752; neighbours 3 In at 2.50–2.66 Å
Volume 64.9 Å³ per formula unit, formation energy -0.289 eV/atom